Relaxed crystal structures (computed, ±0.07 eV/atom)

Al2Fe3O9
Space group Pna2_1 (No. 33), 112 atoms in the conventional cell
Cell: a = 14.643 Å, b = 8.336 Å, c = 9.099 Å
Al ×4 at 0.2800 0.3399 0.3013; neighbours 6 O at 1.84–2.11 Å
Al ×4 at 0.6077 0.3289 0.3067; neighbours 6 O at 1.84–1.97 Å
Al ×4 at 0.3906 0.3462 0.9955; neighbours 4 O at 1.76–1.78 Å
Al ×4 at 0.0638 0.3419 0.0023; neighbours 4 O at 1.74–1.79 Å
Fe ×4 at 0.2167 0.4928 0.7995; neighbours 6 O at 1.72–2.12 Å
Fe ×4 at 0.5588 0.4802 0.8010; neighbours 6 O at 1.78–2.33 Å
Fe ×4 at 0.8910 0.4754 0.8042; neighbours 6 O at 1.73–2.11 Å
Fe ×4 at 0.4004 0.3494 0.5708; neighbours 6 O at 1.94–2.16 Å
Fe ×4 at 0.7287 0.3352 0.5834; neighbours 6 O at 1.80–2.21 Å
Fe ×4 at 0.0609 0.3512 0.5707; neighbours 6 O at 1.73–1.99 Å
O ×4 at 0.5070 0.3348 0.9406; neighbours 2 Al at 1.78 Å, 1 Fe at 1.91 Å
O ×4 at 0.8446 0.3255 0.9116; neighbours 1 Fe at 1.73 Å, 1 Al at 1.76 Å
O ×4 at 0.1699 0.3534 0.9164; neighbours 1 Fe at 1.72 Å, 1 Al at 1.74 Å
O ×4 at 0.2808 0.3355 0.6719; neighbours 3 Fe at 1.80–1.99 Å
O ×4 at 0.6175 0.3136 0.6759; neighbours 3 Fe at 1.84–1.99 Å
O ×4 at 0.9566 0.3349 0.6719; neighbours 3 Fe at 1.79–1.97 Å
O ×4 at 0.3841 0.3569 0.1886; neighbours 2 Al at 1.76–1.84 Å, 1 Fe at 1.89 Å
O ×4 at 0.7237 0.3338 0.2134; neighbours 2 Al at 1.85–1.90 Å, 1 Fe at 1.86 Å
O ×4 at 0.0679 0.3404 0.1939; neighbours 2 Al at 1.74–1.84 Å, 1 Fe at 1.93 Å
O ×4 at 0.2194 0.5013 0.2023; neighbours 1 Al at 1.85 Å, 2 Fe at 1.87–1.90 Å
O ×4 at 0.5514 0.4963 0.2102; neighbours 2 Fe at 1.82–1.94 Å, 1 Al at 1.84 Å
O ×4 at 0.8860 0.5018 0.1743; neighbours 2 Fe at 1.73–1.89 Å
O ×4 at 0.5098 0.3226 0.4459; neighbours 1 Al at 1.91 Å, 3 Fe at 1.98–2.33 Å
O ×4 at 0.8205 0.3171 0.4418; neighbours 3 Fe at 1.87–2.16 Å, 1 Al at 1.92 Å
O ×4 at 0.1605 0.3321 0.4310; neighbours 2 Al at 1.92–2.11 Å, 3 Fe at 1.94–2.21 Å
O ×4 at 0.5103 0.9995 0.4410; neighbours 1 Al at 1.79 Å, 2 Fe at 1.87–1.92 Å
O ×4 at 0.8460 0.0124 0.4194; neighbours 2 Fe at 1.78–1.96 Å, 1 Al at 1.90 Å
O ×4 at 0.1713 0.0178 0.4360; neighbours 2 Al at 1.78–1.97 Å, 2 Fe at 2.00–2.07 Å
Volume 138.8 Å³ per formula unit, formation energy -1.943 eV/atom

SrCaMn2O5
Space group P1 (No. 1), 144 atoms in the conventional cell
Cell: a = 10.639 Å, b = 10.683 Å, c = 17.764 Å, α = 72.50 °, β = 72.64 °, γ = 89.99 °
Sr: neighbours 9 O at 2.41–2.92 Å
Ca: neighbours 9 O at 2.29–3.04 Å
Mn: neighbours 4 to 6 O at 1.83–2.37 Å
O: neighbours 2 Mn at 1.83–2.37 Å, 0 to 4 Ca at 2.29–3.04 Å, 0 to 4 Sr at 2.41–2.92 Å
Volume 114.3 Å³ per formula unit, formation energy -2.586 eV/atom

Nd2InNbO7
Space group Imma (No. 74), 44 atoms in the conventional cell
Cell: a = 7.353 Å, b = 7.563 Å, c = 10.558 Å
Nd ×4 at 0.2500 0.7500 0.7500; neighbours 8 O at 2.25–2.72 Å
Nd ×4 at 0.5000 0.0000 0.5000; neighbours 8 O at 2.32–2.59 Å
Nb ×4 at 0.5000 0.0000 0.0000; neighbours 6 O at 1.97–2.00 Å
In ×4 at 0.2500 0.7500 0.2500; neighbours 6 O at 2.12–2.17 Å
O ×4 at 0.0000 0.7500 0.5605; neighbours 2 Nb at 2.00 Å, 2 Nd at 2.72 Å
O ×4 at 0.5000 0.2500 0.6495; neighbours 2 In at 2.12 Å, 2 Nd at 2.46 Å
O ×16 at 0.8016 0.9721 0.3758; neighbours 1 Nb at 1.97 Å, 1 In at 2.17 Å, 2 Nd at 2.51–2.59 Å
O ×4 at 0.5000 0.7500 0.6277; neighbours 4 Nd at 2.25–2.32 Å
Volume 146.8 Å³ per formula unit, formation energy -3.154 eV/atom

CaNi5H
Space group Cmm2 (No. 35), 14 atoms in the conventional cell
Cell: a = 4.840 Å, b = 8.861 Å, c = 3.951 Å
Ca ×2 at 0.5000 0.0000 0.0074; neighbours 2 H at 2.44 Å, 18 Ni at 2.84–3.21 Å
Ni ×4 at 0.5000 0.3205 0.0019; neighbours 1 H at 1.63 Å, 8 Ni at 2.39–2.72 Å, 3 Ca at 2.84–2.90 Å
Ni ×2 at 0.5000 0.5000 0.5085; neighbours 2 H at 1.66–2.29 Å, 8 Ni at 2.52–2.56 Å, 4 Ca at 3.12 Å
Ni ×4 at 0.2500 0.2500 0.5048; neighbours 8 Ni at 2.39–2.52 Å, 4 Ca at 3.20 Å
H ×2 at 0.5000 0.5000 0.0876; neighbours 4 Ni at 1.63–2.29 Å, 2 Ca at 2.44 Å
Volume 84.7 Å³ per formula unit, formation energy -0.081 eV/atom

CeRhBi
Space group Pnma (No. 62), 12 atoms in the conventional cell
Cell: a = 7.373 Å, b = 4.720 Å, c = 7.923 Å
Ce ×4 at 0.5147 0.2500 0.1967; neighbours 6 Rh at 2.95–3.46 Å, 6 Bi at 3.24–3.36 Å, 6 Ce at 3.78–4.72 Å
Bi ×4 at 0.6827 0.2500 0.5909; neighbours 4 Rh at 2.72–2.93 Å, 6 Ce at 3.24–3.36 Å
Rh ×4 at 0.7859 0.2500 0.9223; neighbours 4 Bi at 2.72–2.93 Å, 6 Ce at 2.95–3.46 Å
Volume 68.9 Å³ per formula unit, formation energy -0.914 eV/atom

Mg16HSi7O32
Space group P1 (No. 1), 56 atoms in the conventional cell
Cell: a = 5.711 Å, b = 8.313 Å, c = 11.495 Å, α = 89.68 °, β = 89.86 °, γ = 89.76 °
Mg ×1 at 0.7470 0.7826 0.0011; neighbours 6 O at 2.04–2.11 Å
Mg ×1 at 0.2480 0.2212 0.0025; neighbours 6 O at 2.05–2.18 Å
Mg ×1 at 0.2495 0.2442 0.2514; neighbours 6 O at 1.98–2.14 Å
Mg ×1 at 0.2477 0.2497 0.7507; neighbours 6 O at 2.03–2.14 Å
Mg ×1 at 0.9963 0.0014 0.6199; neighbours 6 O at 2.00–2.18 Å
Mg ×1 at 0.4994 0.9886 0.3758; neighbours 6 O at 1.97–2.16 Å
Mg ×1 at 0.9973 0.9893 0.3758; neighbours 6 O at 1.98–2.16 Å
Mg ×1 at 0.4989 0.0014 0.6196; neighbours 6 O at 2.00–2.18 Å
Mg ×1 at 0.2463 0.2936 0.5055; neighbours 6 O at 1.99–2.20 Å
Mg ×1 at 0.7493 0.7118 0.4986; neighbours 6 O at 1.91–2.17 Å
Mg ×1 at 0.7481 0.7635 0.7507; neighbours 6 O at 2.02–2.45 Å
Mg ×1 at 0.7498 0.7583 0.2464; neighbours 6 O at 1.96–2.08 Å
Mg ×1 at 0.4931 0.5008 0.1213; neighbours 6 O at 1.92–2.15 Å
Mg ×1 at 0.0212 0.5241 0.8855; neighbours 6 O at 1.93–2.30 Å
Mg ×1 at 0.4996 0.5018 0.8801; neighbours 6 O at 1.99–2.15 Å
Mg ×1 at 0.0101 0.5001 0.1224; neighbours 6 O at 1.92–2.16 Å
Si ×1 at 0.7427 0.1321 0.8733; neighbours 4 O at 1.63–1.68 Å
Si ×1 at 0.7496 0.1374 0.1339; neighbours 4 O at 1.63–1.73 Å
Si ×1 at 0.2491 0.8677 0.1263; neighbours 4 O at 1.62–1.72 Å
Si ×1 at 0.2504 0.8721 0.8683; neighbours 4 O at 1.63–1.69 Å
Si ×1 at 0.2497 0.6300 0.3694; neighbours 4 O at 1.64–1.70 Å
Si ×1 at 0.2492 0.6360 0.6317; neighbours 4 O at 1.63–1.69 Å
Si ×1 at 0.7454 0.3584 0.6138; neighbours 4 O at 1.55–1.80 Å
H ×1 at 0.8217 0.3779 0.7931; neighbours 1 O at 0.99 Å
O ×1 at 0.7500 0.0370 0.0027; neighbours 2 Si at 1.68–1.73 Å, 1 Mg at 2.11 Å
O ×1 at 0.2499 0.9709 0.9965; neighbours 2 Si at 1.69–1.72 Å, 1 Mg at 2.08 Å
O ×1 at 0.7538 0.5365 0.9968; neighbours 5 Mg at 1.99–2.08 Å
O ×1 at 0.2537 0.4673 0.0005; neighbours 5 Mg at 1.93–2.05 Å
O ×1 at 0.7463 0.0081 0.7635; neighbours 1 Si at 1.63 Å, 3 Mg at 2.04–2.18 Å
O ×1 at 0.7494 0.0052 0.2395; neighbours 1 Si at 1.63 Å, 3 Mg at 2.05–2.12 Å
O ×1 at 0.2488 0.9895 0.2354; neighbours 1 Si at 1.62 Å, 3 Mg at 2.13–2.16 Å
O ×1 at 0.2479 0.9984 0.7591; neighbours 1 Si at 1.63 Å, 3 Mg at 2.09–2.15 Å
O ×1 at 0.9859 0.2519 0.6291; neighbours 1 Si at 1.64 Å, 3 Mg at 2.05–2.09 Å
O ×1 at 0.4707 0.2251 0.3830; neighbours 3 Mg at 1.97 Å
O ×1 at 0.4867 0.7402 0.3696; neighbours 1 Si at 1.64 Å, 3 Mg at 2.07–2.12 Å
O ×1 at 0.0110 0.7450 0.6334; neighbours 1 Si at 1.63 Å, 3 Mg at 2.02–2.17 Å
O ×1 at 0.0115 0.7404 0.3694; neighbours 1 Si at 1.64 Å, 3 Mg at 2.06–2.12 Å
O ×1 at 0.4870 0.7441 0.6332; neighbours 1 Si at 1.63 Å, 3 Mg at 2.02–2.17 Å
O ×1 at 0.5068 0.2520 0.6290; neighbours 1 Si at 1.64 Å, 3 Mg at 2.03–2.09 Å
O ×1 at 0.0248 0.2261 0.3822; neighbours 3 Mg at 1.98 Å
O ×1 at 0.2482 0.5395 0.5028; neighbours 2 Si at 1.69–1.70 Å, 1 Mg at 2.04 Å
O ×1 at 0.7453 0.4835 0.5138; neighbours 1 Si at 1.55 Å, 1 Mg at 1.91 Å
O ×1 at 0.2478 0.0287 0.4977; neighbours 5 Mg at 2.02–2.20 Å
O ×1 at 0.7482 0.9574 0.5013; neighbours 5 Mg at 2.00–2.04 Å
O ×1 at 0.2504 0.5010 0.2615; neighbours 1 Si at 1.64 Å, 3 Mg at 2.11–2.14 Å
O ×1 at 0.2500 0.5068 0.7425; neighbours 1 Si at 1.66 Å, 3 Mg at 2.10–2.14 Å
O ×1 at 0.7543 0.4691 0.7481; neighbours 1 H at 0.99 Å, 1 Si at 1.80 Å, 3 Mg at 2.12–2.45 Å
O ×1 at 0.7504 0.5240 0.2275; neighbours 3 Mg at 1.92–1.96 Å
O ×1 at 0.4868 0.7595 0.1218; neighbours 1 Si at 1.63 Å, 3 Mg at 2.04–2.15 Å
O ×1 at 0.0105 0.7643 0.8725; neighbours 1 Si at 1.64 Å, 3 Mg at 2.00–2.11 Å
O ×1 at 0.9751 0.2499 0.8713; neighbours 1 Si at 1.65 Å, 3 Mg at 2.08–2.30 Å
O ×1 at 0.5103 0.2447 0.1292; neighbours 1 Si at 1.63 Å, 3 Mg at 2.05–2.13 Å
O ×1 at 0.5049 0.2427 0.8750; neighbours 1 Si at 1.64 Å, 3 Mg at 2.05–2.15 Å
O ×1 at 0.9891 0.2440 0.1285; neighbours 1 Si at 1.63 Å, 3 Mg at 2.05–2.13 Å
O ×1 at 0.0127 0.7595 0.1212; neighbours 1 Si at 1.63 Å, 3 Mg at 2.06–2.16 Å
O ×1 at 0.4863 0.7589 0.8723; neighbours 1 Si at 1.64 Å, 3 Mg at 2.04–2.14 Å
Volume 545.7 Å³ per formula unit, formation energy -2.932 eV/atom

PuNp
Space group P4/mmm (No. 123), 2 atoms in the conventional cell
Cell: a = 3.200 Å, c = 4.606 Å
Pu ×1 at 0.0000 0.0000 0.5000; neighbours 10 Pu at 3.20–4.61 Å, 8 Np at 3.23 Å
Np ×1 at 0.5000 0.5000 0.0000; neighbours 10 Np at 3.20–4.61 Å, 8 Pu at 3.23 Å
Volume 47.2 Å³ per formula unit, formation energy 0.146 eV/atom

CsSi3O7
Space group P2_12_12_1 (No. 19), 44 atoms in the conventional cell
Cell: a = 4.962 Å, b = 10.411 Å, c = 12.686 Å
Cs ×4 at 0.0272 0.9000 0.7546; neighbours 13 O at 2.96–3.77 Å
Si ×4 at 0.0259 0.0829 0.4942; neighbours 4 O at 1.60–1.62 Å
Si ×4 at 0.5304 0.1510 0.6192; neighbours 4 O at 1.59–1.64 Å
Si ×4 at 0.1022 0.7972 0.4359; neighbours 4 O at 1.61–1.63 Å
O ×4 at 0.6378 0.1140 0.7336; neighbours 1 Si at 1.59 Å, 3 Cs at 2.96–3.77 Å
O ×4 at 0.2178 0.1115 0.5953; neighbours 2 Si at 1.62 Å, 2 Cs at 3.13–3.76 Å
O ×4 at 0.3952 0.7434 0.4713; neighbours 2 Si at 1.62 Å, 1 Cs at 3.30 Å
O ×4 at 0.1177 0.9536 0.4367; neighbours 2 Si at 1.60–1.63 Å, 1 Cs at 3.28 Å
O ×4 at 0.5583 0.3030 0.5908; neighbours 2 Si at 1.61–1.63 Å, 2 Cs at 3.02–3.65 Å
O ×4 at 0.7168 0.0736 0.5330; neighbours 2 Si at 1.61–1.64 Å, 2 Cs at 3.68–3.74 Å
O ×4 at 0.0426 0.7367 0.3215; neighbours 1 Si at 1.61 Å, 2 Cs at 2.96–3.08 Å
Volume 163.8 Å³ per formula unit, formation energy -2.772 eV/atom

---

Relaxed crystal structures (±5 kJ/mol per atom)

### AgH8O5
Space group P2_12_12_1 (No. 19), 56 atoms in the conventional cell
Cell: a = 6.080 Å, b = 6.436 Å, c = 12.927 Å
Ag ×4; neighbours 5 O at 2.13–2.68 Å
H ×4; neighbours 1 O at 0.98 Å
H ×4; neighbours 1 O at 0.97 Å
H ×4; neighbours 1 O at 0.96 Å
H ×4; neighbours 1 O at 0.99 Å
H ×4; neighbours 1 O at 0.97 Å
H ×4; neighbours 1 O at 0.97 Å
H ×4; neighbours 1 O at 0.99 Å
H ×4; neighbours 1 O at 0.97 Å
O ×4; neighbours 2 H at 0.97 Å
O ×4; neighbours 2 H at 0.99 Å
O ×4; neighbours 2 H at 0.96 Å, 1 Ag at 2.68 Å
O ×4; neighbours 1 H at 0.97 Å, 2 Ag at 2.14 Å
O ×4; neighbours 1 H at 0.97 Å, 2 Ag at 2.13 Å
Volume 126.5 Å³ per formula unit, formation energy -1225 kJ/mol

---

### NaTiO2
Space group Pbca (No. 61), 32 atoms in the conventional cell
Cell: a = 5.533 Å, b = 12.205 Å, c = 5.824 Å
Na ×8; neighbours 6 O at 2.30–2.88 Å
Ti ×8; neighbours 5 O at 1.88–2.12 Å, 1 Ti at 2.65 Å
O ×8; neighbours 2 Ti at 1.88–2.08 Å, 4 Na at 2.30–2.54 Å
O ×8; neighbours 3 Ti at 1.94–2.12 Å, 2 Na at 2.34–2.88 Å
Volume 49.2 Å³ per formula unit, formation energy -995 kJ/mol

---

### Na3Zn
Space group I4/mmm (No. 139), 8 atoms in the conventional cell
Cell: a = 5.069 Å, c = 8.771 Å
Na ×4; neighbours 4 Zn at 3.35 Å, 8 Na at 3.35–3.58 Å
Na ×2; neighbours 8 Na at 3.35 Å, 4 Zn at 3.58 Å
Zn ×2; neighbours 12 Na at 3.35–3.58 Å
Volume 112.7 Å³ per formula unit, formation energy 38 kJ/mol

---

### CdCu6O8
Space group Fm-3m (No. 225), 60 atoms in the conventional cell
Cell: a = 9.143 Å
Cd ×4; neighbours 8 O at 2.30 Å
Cu ×24; neighbours 4 O at 1.90 Å
O ×32; neighbours 3 Cu at 1.90 Å, 1 Cd at 2.30 Å
Volume 191.1 Å³ per formula unit, formation energy -1059 kJ/mol